Polymorphs of Sr3Mg (computed, machine-learned potential, ±7 meV/atom)

A) P-6m2, 188.7 Å³ per formula unit, relative energy 44 meV/atom
   Sr: 12 Sr at 4.20–4.26 Å
   Sr: 3 Mg at 3.62 Å, 9 Sr at 4.20–4.26 Å
   Mg: 6 Sr at 3.62 Å
B) P2_1/m, 181.8 Å³ per formula unit, relative energy 0 meV/atom
   Sr: 3 Mg at 3.55–3.90 Å, 10 Sr at 3.99–4.73 Å
   Sr: 3 Mg at 3.56–3.86 Å, 8 Sr at 3.99–4.47 Å
   Sr: 3 Mg at 3.56–3.84 Å, 10 Sr at 4.01–4.76 Å
   Mg: 9 Sr at 3.55–3.90 Å
C) Immm, 183.6 Å³ per formula unit, relative energy 1 meV/atom
   Sr: 4 Mg at 3.90 Å, 10 Sr at 4.29–4.35 Å
   Sr: 2 Mg at 3.56 Å, 10 Sr at 4.00–4.35 Å
   Mg: 8 Sr at 3.56–3.90 Å


Polymorphs of Sr3MgCo2Cl2O5 (±8 kJ/mol)

1) P4mm, 200.3 Å³ per formula unit, energy above the lowest 0.0 kJ/mol; a = 3.894 Å, c = 13.205 Å
   Sr: 4 to 8 O at 2.50–2.83 Å, 0 to 5 Cl at 2.93–3.42 Å
   Mg: 5 O at 1.88–2.19 Å
   Co: 4 to 5 O at 1.95–2.12 Å
   Cl: 5 Sr at 2.93–3.42 Å
   O: 0 to 2 Mg at 1.88–2.19 Å, 1 to 2 Co at 1.95–2.12 Å, 2 to 4 Sr at 2.50–2.83 Å

2) Imm2, 231.1 Å³ per formula unit, energy above the lowest 380.0 kJ/mol; a = 3.560 Å, b = 4.405 Å, c = 29.481 Å
   Sr: 4 to 8 O at 2.33–2.83 Å, 0 to 4 Cl at 3.62 Å
   Mg: 4 Cl at 2.43 Å
   Co: 5 O at 1.88–2.20 Å
   Cl: 2 Mg at 2.43 Å, 0 to 4 Sr at 3.62 Å
   O: 2 Co at 1.88–2.20 Å, 2 to 4 Sr at 2.33–2.83 Å


Polymorphs of Sr3MgFe2Br2O5 (±7 meV/atom)

a) P4mm, 225.0 Å³ per formula unit, relative energy 19 meV/atom; a = 3.944 Å, c = 14.464 Å
   Sr: 4 to 12 O at 2.48–2.92 Å, 0 to 5 Br at 3.14–3.84 Å
   Mg: 4 Br at 2.92 Å
   Fe: 5 O at 1.86–1.99 Å, 0 to 1 Br at 3.27 Å
   Br: 2 to 4 Sr at 3.14–3.84 Å, 0 to 1 Fe at 3.27 Å, 0 to 4 Mg at 2.92 Å
   O: 2 Fe at 1.86–1.99 Å, 4 Sr at 2.48–2.92 Å

b) C2, 258.2 Å³ per formula unit, relative energy 0 meV/atom; a = 5.541 Å, b = 5.540 Å, c = 17.039 Å, β = 99.1 °
   Sr: 4 to 12 O at 2.49–2.91 Å, 0 to 4 Br at 3.15 Å
   Fe: 5 O at 1.88–1.98 Å
   Br: 4 Sr at 3.15 Å
   O: 2 Fe at 1.88–1.98 Å, 4 Sr at 2.49–2.91 Å


Polymorphs of Sr3MgFe2O6

a) Pmm2, 168.7 Å³ per formula unit, energy above the lowest 61 meV/atom; a = 3.682 Å, b = 3.980 Å, c = 11.508 Å
   Sr: 6 to 9 O at 2.34–2.95 Å
   Mg: 5 O at 1.99–2.17 Å
   Fe: 4 to 5 O at 1.90–2.08 Å
   O: 0 to 2 Fe at 1.90–2.08 Å, 2 to 5 Sr at 2.34–2.95 Å, 0 to 2 Mg at 1.99–2.17 Å
b) Cm, 167.7 Å³ per formula unit, energy above the lowest 0 meV/atom; a = 17.210 Å, b = 3.517 Å, c = 5.675 Å, β = 102.4 °
   Sr: 6 to 8 O at 2.40–3.25 Å
   Mg: 5 O at 2.00–2.17 Å
   Fe: 4 O at 1.90–2.12 Å
   O: 1 to 2 Fe at 1.90–2.12 Å, 3 to 4 Sr at 2.40–3.25 Å, 0 to 2 Mg at 2.00–2.17 Å
c) P4/mmm, 163.5 Å³ per formula unit, energy above the lowest 4 meV/atom; a = 3.994 Å, c = 10.246 Å
   Sr: 8 O at 2.59–2.67 Å
   Mg: 4 O at 2.00 Å
   Fe: 4 O at 2.00 Å
   O: 0 to 2 Mg at 2.00 Å, 4 Sr at 2.59–2.67 Å, 0 to 2 Fe at 2.00 Å